Relaxed crystal structures (computed, ±0.03 eV/atom)

### V6O7F5
Space group P1 (No. 1), 18 atoms in the conventional cell
Cell: a = 4.611 Å, b = 5.505 Å, c = 7.583 Å, α = 85.95 °, β = 88.43 °, γ = 87.66 °
V ×1 at 0.5078 0.8253 0.6705
V ×1 at 0.4560 0.4701 0.9886
V ×1 at 0.5331 0.1833 0.3307
V ×1 at 0.9772 0.3458 0.6695
V ×1 at 0.9855 0.6540 0.3341
V ×1 at 0.0081 0.0042 0.0010
O ×1 at 0.8133 0.3703 0.4377
O ×1 at 0.7056 0.2089 0.0916
O ×1 at 0.6973 0.5324 0.7770
O ×1 at 0.6958 0.8728 0.4384
O ×1 at 0.3097 0.4689 0.2272
O ×1 at 0.3040 0.7911 0.9001
O ×1 at 0.2039 0.2908 0.8928
F ×1 at 0.7996 0.7062 0.0979
F ×1 at 0.8024 0.0315 0.7657
F ×1 at 0.3030 0.1405 0.5703
F ×1 at 0.1985 0.9674 0.2378
F ×1 at 0.1991 0.6363 0.5690
Volume 191.8 Å³ per formula unit, formation energy −2.749 eV/atom

### V6O5F19
Space group P1 (No. 1), 30 atoms in the conventional cell
Cell: a = 5.687 Å, b = 5.705 Å, c = 12.161 Å, α = 76.49 °, β = 88.56 °, γ = 83.76 °
V ×1 at 0.9388 0.9440 0.0019
V ×1 at 0.4458 0.7837 0.3323
V ×1 at 0.0970 0.6900 0.6661
V ×1 at 0.4554 0.4598 0.0015
V ×1 at 0.9447 0.2835 0.3321
V ×1 at 0.5907 0.2038 0.6662
O ×1 at 0.2615 0.5986 0.3333
O ×1 at 0.3063 0.4803 0.6655
O ×1 at 0.7515 0.7605 0.0023
O ×1 at 0.7806 0.3840 0.6660
O ×1 at 0.7580 0.1016 0.3317
F ×1 at 0.2474 0.9373 0.6667
F ×1 at 0.2175 0.7257 0.0031
F ×1 at 0.7682 0.9253 0.6667
F ×1 at 0.9964 0.9336 0.1428
F ×1 at 0.5011 0.7780 0.4728
F ×1 at 0.9945 0.5938 0.8025
F ×1 at 0.5024 0.9120 0.1913
F ×1 at 0.9930 0.7327 0.5295
F ×1 at 0.5064 0.5885 0.8618
F ×1 at 0.2493 0.2532 0.0003
F ×1 at 0.7322 0.5707 0.3335
F ×1 at 0.5091 0.4411 0.1419
F ×1 at 0.0038 0.2676 0.4731
F ×1 at 0.4952 0.1189 0.8055
F ×1 at 0.0032 0.4143 0.1916
F ×1 at 0.4971 0.2554 0.5264
F ×1 at 0.9978 0.0660 0.8606
F ×1 at 0.2290 0.0690 0.3312
F ×1 at 0.7259 0.2271 0.9999
Volume 381.4 Å³ per formula unit, formation energy −2.662 eV/atom

### V3OF7
Space group Cmcm (No. 63), 44 atoms in the conventional cell
Cell: a = 3.923 Å, b = 14.922 Å, c = 9.785 Å
V ×4 at 0.0000 0.5415 0.2500
V ×8 at 0.0000 0.6798 0.5736
O ×4 at 0.0000 0.7087 0.7500
F ×4 at 0.5000 0.5396 0.2500
F ×8 at 0.0000 0.5527 0.6152
F ×8 at 0.0000 0.6351 0.1160
F ×8 at 0.5000 0.6978 0.9657
Volume 143.2 Å³ per formula unit, formation energy −2.980 eV/atom

### VOF
Space group Ama2 (No. 40), 48 atoms in the conventional cell
Cell: a = 12.198 Å, b = 6.540 Å, c = 6.516 Å
V ×4 at 0.0000 0.5000 0.5281
V ×4 at 0.7500 0.4940 0.4715
V ×8 at 0.8755 0.5296 0.9997
O ×8 at 0.1241 0.1842 0.9999
O ×4 at 0.7500 0.5063 0.1850
O ×4 at 0.0000 0.5000 0.8162
F ×8 at 0.8747 0.2092 0.0012
F ×4 at 0.0000 0.5000 0.2085
F ×4 at 0.7500 0.5218 0.7890
Volume 32.5 Å³ per formula unit, formation energy −2.824 eV/atom

### V2OF5
Space group P3_2 (No. 145), 24 atoms in the conventional cell
Cell: a = 5.088 Å, c = 13.272 Å
V ×3 at 0.0076 0.6451 0.2425
V ×3 at 0.9904 0.6654 0.7489
O ×3 at 0.4206 0.0554 0.5025
F ×3 at 0.0082 0.2608 0.5017
F ×3 at 0.3501 0.9568 0.1696
F ×3 at 0.3389 0.7193 0.6689
F ×3 at 0.5944 0.2726 0.0022
F ×3 at 0.9961 0.0672 0.9970
Volume 99.2 Å³ per formula unit, formation energy −3.017 eV/atom

### V2O3F
Space group Amm2 (No. 38), 36 atoms in the conventional cell
Cell: a = 8.842 Å, b = 6.283 Å, c = 6.744 Å
V ×4 at 0.1670 0.5000 0.4971
V ×2 at 0.5000 0.5000 0.4963
V ×2 at 0.0000 0.5000 0.9501
V ×4 at 0.3330 0.5000 0.0424
O ×4 at 0.6659 0.5000 0.2996
O ×8 at 0.1664 0.6942 0.9972
O ×4 at 0.5000 0.6944 0.9988
O ×2 at 0.0000 0.5000 0.6945
F ×2 at 0.0000 0.5000 0.2972
F ×4 at 0.3328 0.5000 0.6988
Volume 62.4 Å³ per formula unit, formation energy −2.669 eV/atom

### V3OF11
Space group P1 (No. 1), 30 atoms in the conventional cell
Cell: a = 4.993 Å, b = 5.379 Å, c = 14.017 Å, α = 81.05 °, β = 89.83 °, γ = 89.56 °
V ×1 at 1.0000 0.0035 0.0011
V ×1 at 0.5479 0.1762 0.6690
V ×1 at 0.9647 0.3054 0.3315
V ×1 at 0.4999 0.5036 0.0009
V ×1 at 0.0426 0.6769 0.6654
V ×1 at 0.4567 0.7812 0.3387
O ×1 at 0.6089 0.1304 0.7813
O ×1 at 0.2893 0.5301 0.3695
F ×1 at 0.1767 0.0075 0.3664
F ×1 at 0.3015 0.1958 0.0317
F ×1 at 0.6804 0.1353 0.2975
F ×1 at 0.1090 0.0289 0.8832
F ×1 at 0.3551 0.1931 0.5590
F ×1 at 0.1208 0.3669 0.2209
F ×1 at 0.8791 0.3100 0.4497
F ×1 at 0.6148 0.4721 0.1174
F ×1 at 0.2401 0.3824 0.7022
F ×1 at 0.1972 0.6952 0.0339
F ×1 at 0.8021 0.3127 0.9668
F ×1 at 0.7345 0.4659 0.6309
F ×1 at 0.7717 0.6235 0.2996
F ×1 at 0.3865 0.5350 0.8837
F ×1 at 0.1192 0.7008 0.5458
F ×1 at 0.3735 0.8627 0.2181
F ×1 at 0.8815 0.6529 0.7754
F ×1 at 0.6137 0.8164 0.4459
F ×1 at 0.8830 0.9803 0.1173
F ×1 at 0.3311 0.8595 0.6992
F ×1 at 0.6978 0.8109 0.9695
F ×1 at 0.8207 0.9848 0.6286
Volume 185.9 Å³ per formula unit, formation energy −2.761 eV/atom

### V3O5F
Space group P2_1 (No. 4), 18 atoms in the conventional cell
Cell: a = 5.451 Å, b = 4.559 Å, c = 7.383 Å, β = 94.74 °
V ×2 at 0.4311 0.5283 0.1709
V ×2 at 0.9217 0.9610 0.1611
V ×2 at 0.7509 0.4819 0.4740
O ×2 at 0.9526 0.8082 0.3981
O ×2 at 0.2654 0.7997 0.7315
O ×2 at 0.6285 0.8069 0.0603
O ×2 at 0.1215 0.7144 0.0647
O ×2 at 0.4533 0.7021 0.4016
F ×2 at 0.7780 0.6975 0.7277
Volume 91.4 Å³ per formula unit, formation energy −2.602 eV/atom